# Relaxed crystal structures (computed, ±0.05 eV/atom)

ReH8N2I6
Space group P4/mnc (No. 128), 34 atoms in the conventional cell
Cell: a = 7.720 Å, c = 11.674 Å
Re ×2; neighbours 6 I at 2.72 Å
H ×16; neighbours 1 N at 1.02 Å
I ×4; neighbours 1 Re at 2.73 Å
I ×8; neighbours 1 Re at 2.72 Å
N ×4; neighbours 4 H at 1.02 Å
Volume 347.8 Å³ per formula unit, formation energy -0.327 eV/atom

---

Fe4O5F3
Space group P-1 (No. 2), 24 atoms in the conventional cell
Cell: a = 4.578 Å, b = 7.490 Å, c = 7.555 Å, α = 104.26 °, β = 91.16 °, γ = 90.95 °
Fe ×2; neighbours 4 O at 1.87–1.98 Å, 2 F at 2.10–2.19 Å
Fe ×1; neighbours 4 O at 1.82–1.86 Å, 2 F at 2.07 Å
Fe ×1; neighbours 4 O at 1.94–1.97 Å, 2 F at 2.01 Å
Fe ×2; neighbours 4 O at 1.87–1.96 Å, 2 F at 2.06–2.09 Å
Fe ×2; neighbours 3 O at 1.87–1.98 Å, 3 F at 1.98–2.13 Å
O ×2; neighbours 3 Fe at 1.87–1.96 Å
O ×2; neighbours 3 Fe at 1.87–1.94 Å
O ×2; neighbours 3 Fe at 1.82–1.98 Å
O ×2; neighbours 3 Fe at 1.89–1.97 Å
O ×2; neighbours 3 Fe at 1.86–1.98 Å
F ×2; neighbours 3 Fe at 1.98–2.19 Å
F ×2; neighbours 3 Fe at 2.00–2.07 Å
F ×2; neighbours 3 Fe at 2.01–2.10 Å
Volume 125.5 Å³ per formula unit, formation energy -1.864 eV/atom